## Crystal structures (calculated, ±0.03 eV/atom)

NaMg14LaO16
Space group P4/mmm (No. 123), 32 atoms in the conventional cell
Cell: a = 8.616 Å, c = 4.353 Å
Na ×1 at 0.5000 0.5000 0.0000; neighbours 6 O at 2.18–2.25 Å
La ×1 at 0.0000 0.0000 0.0000; neighbours 6 O at 2.18–2.31 Å
Mg ×2 at 0.0000 0.5000 0.0000; neighbours 6 O at 1.99–2.18 Å
Mg ×4 at 0.0000 0.2702 0.5000; neighbours 6 O at 1.98–2.33 Å
Mg ×4 at 0.5000 0.2567 0.5000; neighbours 6 O at 2.10–2.21 Å
Mg ×4 at 0.2633 0.2633 0.0000; neighbours 6 O at 2.05–2.27 Å
O ×4 at 0.2686 0.0000 0.0000; neighbours 5 Mg at 1.99–2.27 Å, 1 La at 2.31 Å
O ×4 at 0.2386 0.5000 0.0000; neighbours 5 Mg at 2.05–2.18 Å, 1 Na at 2.25 Å
O ×4 at 0.2484 0.2484 0.5000; neighbours 6 Mg at 2.15–2.18 Å
O ×1 at 0.0000 0.0000 0.5000; neighbours 2 La at 2.18 Å, 4 Mg at 2.33 Å
O ×2 at 0.0000 0.5000 0.5000; neighbours 6 Mg at 1.98–2.21 Å
O ×1 at 0.5000 0.5000 0.5000; neighbours 4 Mg at 2.10 Å, 2 Na at 2.18 Å
Volume 323.1 Å³ per formula unit, formation energy -2.964 eV/atom
Same arrangement of atoms: CaMg14CdO16, Mg14CdCoO16, Mg14CoHfO16, Mg14NiSnO16

---

NaMg6LaO8
Space group P4/mmm (No. 123), 16 atoms in the conventional cell
Cell: a = 4.466 Å, c = 8.978 Å
Na ×1 at 0.5000 0.5000 0.5000; neighbours 6 O at 2.17–2.23 Å
La ×1 at 0.5000 0.5000 0.0000; neighbours 6 O at 2.23–2.32 Å
Mg ×1 at 0.0000 0.0000 0.0000; neighbours 6 O at 2.23 Å
Mg ×1 at 0.0000 0.0000 0.5000; neighbours 6 O at 2.23 Å
Mg ×4 at 0.5000 0.0000 0.2793; neighbours 6 O at 1.98–2.51 Å
O ×2 at 0.5000 0.5000 0.2586; neighbours 1 Na at 2.17 Å, 4 Mg at 2.24 Å, 1 La at 2.32 Å
O ×2 at 0.0000 0.0000 0.2497; neighbours 6 Mg at 2.24 Å
O ×2 at 0.5000 0.0000 0.0000; neighbours 2 La at 2.23 Å, 4 Mg at 2.23–2.51 Å
O ×2 at 0.5000 0.0000 0.5000; neighbours 4 Mg at 1.98–2.23 Å, 2 Na at 2.23 Å
Volume 179.1 Å³ per formula unit, formation energy -2.783 eV/atom
Same arrangement of atoms: CaMg6CuO8, Mg6YNbO8, NaMg6CeO8, Mg6CdFeO8

---

Na2MgLaPS2O12
Space group Cc (No. 9), 228 atoms in the conventional cell
Cell: a = 15.553 Å, b = 9.042 Å, c = 22.066 Å, β = 96.08 °
Na ×4 at 0.1679 0.1593 0.2192; neighbours 9 O at 2.17–3.04 Å
Na ×4 at 0.5052 0.2222 0.5940; neighbours 7 O at 2.32–2.82 Å
Na ×4 at 0.5140 0.2212 0.8977; neighbours 6 O at 2.33–2.52 Å
Na ×4 at 0.0436 0.9625 0.4802; neighbours 5 O at 2.23–2.55 Å
Na ×4 at 0.3576 0.0108 0.8232; neighbours 7 O at 2.32–2.91 Å
Na ×4 at 0.6892 0.9971 0.1577; neighbours 7 O at 2.26–3.04 Å
La ×4 at 0.4679 0.5663 0.6497; neighbours 8 O at 2.35–2.75 Å
La ×4 at 0.3395 0.0188 0.0012; neighbours 8 O at 2.37–2.68 Å
La ×4 at 0.6511 0.0160 0.3320; neighbours 8 O at 2.35–2.78 Å
Mg ×4 at 0.5199 0.4437 0.3356; neighbours 5 O at 2.00–2.17 Å
Mg ×4 at 0.3200 0.0929 0.6812; neighbours 5 O at 1.96–2.16 Å
Mg ×4 at 0.6966 0.8486 0.0191; neighbours 5 O at 1.94–2.27 Å
P ×4 at 0.4945 0.7580 0.2514; neighbours 4 O at 1.52–1.55 Å
P ×4 at 0.1657 0.8977 0.5883; neighbours 4 O at 1.51–1.55 Å
P ×4 at 0.5208 0.8567 0.9235; neighbours 4 O at 1.52–1.56 Å
S ×4 at 0.6601 0.3087 0.2522; neighbours 4 O at 1.46–1.49 Å
S ×4 at 0.3390 0.3284 0.2460; neighbours 4 O at 1.45–1.50 Å
S ×4 at 0.7987 0.8410 0.5742; neighbours 4 O at 1.46–1.48 Å
S ×4 at 0.4734 0.9120 0.6198; neighbours 4 O at 1.44–1.51 Å
S ×4 at 0.1808 0.8653 0.8799; neighbours 4 O at 1.44–1.49 Å
S ×4 at 0.3494 0.3274 0.9292; neighbours 4 O at 1.45–1.49 Å
O ×4 at 0.4912 0.6524 0.3054; neighbours 1 P at 1.53 Å, 1 Mg at 2.03 Å, 1 Na at 2.33 Å
O ×4 at 0.6269 0.3076 0.3131; neighbours 1 S at 1.49 Å, 1 Mg at 2.17 Å, 1 La at 2.69 Å
O ×4 at 0.4302 0.3716 0.2655; neighbours 1 S at 1.49 Å, 1 Mg at 2.08 Å, 1 La at 2.74 Å
O ×4 at 0.5016 0.3326 0.6922; neighbours 1 P at 1.55 Å, 1 La at 2.35 Å, 2 Na at 2.39–2.59 Å
O ×4 at 0.8233 0.1208 0.6812; neighbours 1 S at 1.50 Å, 1 Na at 2.35 Å, 1 La at 2.47 Å
O ×4 at 0.1024 0.1002 0.7110; neighbours 1 S at 1.46 Å, 1 La at 2.39 Å, 1 Na at 2.56 Å
O ×4 at 0.2884 0.2882 0.6362; neighbours 1 S at 1.48 Å, 1 Mg at 2.06 Å, 1 Na at 2.55 Å
O ×4 at 0.4042 0.0300 0.6139; neighbours 1 S at 1.51 Å, 1 Mg at 2.16 Å, 1 Na at 2.41 Å, 1 La at 2.62 Å
O ×4 at 0.2285 0.9676 0.6368; neighbours 1 P at 1.51 Å, 1 Mg at 1.99 Å, 1 Na at 2.42 Å
O ×4 at 0.2850 0.7794 0.0304; neighbours 1 S at 1.46 Å, 1 La at 2.44 Å
O ×4 at 0.1976 0.0977 0.0242; neighbours 1 P at 1.55 Å, 1 Mg at 2.27 Å, 1 La at 2.42 Å, 1 Na at 2.55 Å
O ×4 at 0.4459 0.1975 0.0708; neighbours 1 S at 1.49 Å, 2 La at 2.68–2.75 Å
O ×4 at 0.6658 0.2074 0.8941; neighbours 1 S at 1.49 Å, 1 Na at 2.37 Å, 1 La at 2.44 Å
O ×4 at 0.3101 0.3066 0.9874; neighbours 1 S at 1.49 Å, 1 Mg at 2.00 Å, 1 La at 2.65 Å
O ×4 at 0.6190 0.8717 0.9447; neighbours 1 P at 1.56 Å, 1 Mg at 1.94 Å, 1 La at 2.78 Å
O ×4 at 0.1838 0.1105 0.3158; neighbours 1 S at 1.44 Å, 2 Na at 2.17–2.91 Å
O ×4 at 0.5062 0.0317 0.3702; neighbours 1 P at 1.55 Å, 2 Na at 2.37–2.46 Å, 1 La at 2.49 Å
O ×4 at 0.7882 0.1023 0.3842; neighbours 1 S at 1.45 Å, 1 La at 2.44 Å
O ×4 at 0.1077 0.0511 0.4015; neighbours 1 S at 1.48 Å, 1 Mg at 2.12 Å, 2 Na at 2.24–2.52 Å
O ×4 at 0.5001 0.3003 0.4016; neighbours 1 P at 1.52 Å, 1 Mg at 2.00 Å, 1 Na at 2.32 Å
O ×4 at 0.4300 0.5915 0.4396; neighbours 1 S at 1.45 Å, 2 Na at 2.23–2.38 Å
O ×4 at 0.8874 0.9004 0.5732; neighbours 1 S at 1.48 Å, 1 Na at 2.45 Å, 1 La at 2.49 Å
O ×4 at 0.4760 0.8363 0.6779; neighbours 1 S at 1.45 Å, 1 La at 2.52 Å
O ×4 at 0.0748 0.9673 0.5845; neighbours 1 P at 1.54 Å, 2 Na at 2.30–2.49 Å, 1 La at 2.48 Å
O ×4 at 0.4154 0.1425 0.7430; neighbours 1 P at 1.52 Å, 1 Mg at 1.96 Å, 1 Na at 2.39 Å
O ×4 at 0.3278 0.8309 0.7486; neighbours 1 S at 1.45 Å, 2 Na at 2.32–2.50 Å
O ×4 at 0.2471 0.1301 0.7545; neighbours 1 S at 1.46 Å, 1 Mg at 2.10 Å, 2 Na at 2.42–2.96 Å
O ×4 at 0.2632 0.9139 0.9127; neighbours 1 S at 1.47 Å, 1 La at 2.37 Å, 1 Na at 2.73 Å
O ×4 at 0.3695 0.1742 0.9101; neighbours 1 S at 1.49 Å, 2 Na at 2.33–2.41 Å, 1 La at 2.54 Å
O ×4 at 0.4679 0.8969 0.9762; neighbours 1 P at 1.54 Å, 1 La at 2.40 Å, 1 Na at 2.82 Å
O ×4 at 0.7354 0.0403 0.0595; neighbours 1 S at 1.47 Å, 1 Mg at 2.01 Å, 1 Na at 2.39 Å
O ×4 at 0.6566 0.7705 0.0992; neighbours 1 P at 1.55 Å, 1 Mg at 2.06 Å, 3 Na at 2.35–2.82 Å
O ×4 at 0.5543 0.0189 0.1096; neighbours 1 S at 1.44 Å, 2 Na at 2.26–2.32 Å
O ×4 at 0.5776 0.8529 0.2615; neighbours 1 P at 1.55 Å, 1 La at 2.35 Å, 1 Na at 2.49 Å
O ×4 at 0.6607 0.1530 0.2333; neighbours 1 S at 1.47 Å, 1 Na at 2.26 Å, 1 La at 2.52 Å
O ×4 at 0.7780 0.9043 0.2811; neighbours 1 S at 1.46 Å, 1 La at 2.58 Å, 2 Na at 3.04 Å
Volume 257.1 Å³ per formula unit, formation energy -2.483 eV/atom

---

Na5Mg2La2P3S3O24
Space group P1 (No. 1), 117 atoms in the conventional cell
Cell: a = 8.933 Å, b = 9.052 Å, c = 22.075 Å, α = 85.65 °, β = 84.18 °, γ = 60.55 °
Na: neighbours 5 to 8 O at 2.12–3.05 Å
La: neighbours 7 to 8 O at 2.29–3.06 Å
Mg: neighbours 5 to 6 O at 1.94–2.32 Å
P: neighbours 4 O at 1.50–1.57 Å
S: neighbours 4 O at 1.44–1.50 Å
O: neighbours 0 to 1 P at 1.50–1.57 Å, 0 to 1 Mg at 1.94–2.32 Å, 0 to 3 Na at 2.12–3.05 Å, 0 to 1 S at 1.44–1.50 Å, 0 to 2 La at 2.29–3.06 Å
Volume 515.2 Å³ per formula unit, formation energy -2.572 eV/atom